## Crystal structures of Mg6HfMn (calculated, machine-learned potential, ±7 meV/atom)

a) Amm2, 169.6 Å³ per formula unit, relative energy 0 meV/atom; a = 4.944 Å, b = 6.206 Å, c = 11.055 Å
   Hf (0.000, 0.500, 0.181): 2 Mn at 2.92 Å, 10 Mg at 3.07–3.27 Å
   Mg (0.500, 0.743, 0.080): 8 Mg at 3.02–3.18 Å, 2 Mn at 3.06–3.28 Å, 2 Hf at 3.10 Å
   Mg (0.500, 0.000, 0.328): 10 Mg at 3.05–3.17 Å, 2 Mn at 3.10 Å
   Mg (0.000, 0.256, 0.422): 8 Mg at 3.03–3.24 Å, 2 Hf at 3.07–3.27 Å, 2 Mn at 3.11 Å
   Mg (0.000, 0.000, 0.166): 10 Mg at 3.05–3.24 Å, 2 Hf at 3.11 Å
   Mn (0.500, 0.500, 0.321): 2 Hf at 2.92 Å, 10 Mg at 3.06–3.28 Å

b) Amm2, 170.5 Å³ per formula unit, relative energy 13 meV/atom; a = 4.989 Å, b = 6.166 Å, c = 11.084 Å
   Hf (0.500, 0.500, 0.174): 10 Mg at 3.04–3.19 Å, 2 Mn at 3.09 Å
   Mg (0.500, 0.251, 0.421): 8 Mg at 3.08–3.14 Å, 2 Mn at 3.08–3.26 Å, 2 Hf at 3.15–3.19 Å
   Mg (0.000, 0.748, 0.085): 8 Mg at 3.04–3.30 Å, 2 Mn at 3.06 Å, 2 Hf at 3.09 Å
   Mg (0.000, 0.000, 0.321): 10 Mg at 3.04–3.30 Å, 2 Mn at 3.05 Å
   Mg (0.000, 0.500, 0.331): 2 Hf at 3.04 Å, 10 Mg at 3.09–3.21 Å
   Mn (0.500, 0.000, 0.162): 10 Mg at 3.05–3.26 Å, 2 Hf at 3.09 Å

---

## Relaxed crystal structures (±0.07 eV per atom)

### Hf9Mo4Co
Space group P6_3/mmc (No. 194), 28 atoms in the conventional cell
Cell: a = 8.663 Å, c = 8.364 Å
Hf ×12 at 0.7986 0.5971 0.5582; neighbours 1 Co at 2.55 Å, 4 Mo at 2.91–3.07 Å, 9 Hf at 3.17–3.43 Å
Hf ×6 at 0.0832 0.5416 0.7500; neighbours 2 Mo at 2.89 Å, 1 Co at 3.12 Å, 12 Hf at 3.17–4.36 Å
Co ×2 at 0.3333 0.6667 0.2500; neighbours 9 Hf at 2.55–3.12 Å
Mo ×2 at 0.0000 0.0000 0.5000; neighbours 6 Mo at 2.68 Å, 6 Hf at 3.06 Å
Mo ×6 at 0.7771 0.8885 0.7500; neighbours 4 Mo at 2.68–2.90 Å, 8 Hf at 2.89–3.07 Å
Volume 271.8 Å³ per formula unit, formation energy −2.25 eV per formula unit

### Mg2Nb2SiS5O24
Space group P1 (No. 1), 102 atoms in the conventional cell
Cell: a = 8.592 Å, b = 8.598 Å, c = 22.068 Å, α = 90.07 °, β = 90.45 °, γ = 119.79 °
Mg: neighbours 6 O at 1.88–2.12 Å
Nb: neighbours 6 O at 1.77–2.13 Å
Si: neighbours 4 O at 1.53–1.77 Å
S: neighbours 4 O at 1.42–1.59 Å
O: neighbours 0 to 1 S at 1.42–1.59 Å, 0 to 1 Mg at 1.88–2.12 Å, 0 to 1 Nb at 1.77–2.13 Å, 0 to 1 Si at 1.53–1.77 Å
Volume 471.6 Å³ per formula unit, formation energy −71.66 eV per formula unit

### Ac3Zr
Space group I4/mmm (No. 139), 8 atoms in the conventional cell
Cell: a = 5.284 Å, c = 10.514 Å
Ac ×4 at 0.0000 0.5000 0.2500; neighbours 14 Ac at 3.73–5.28 Å, 4 Zr at 3.73 Å
Ac ×2 at 0.5000 0.5000 0.0000; neighbours 12 Ac at 3.73–5.28 Å, 4 Zr at 3.74 Å
Zr ×2 at 0.0000 0.0000 0.0000; neighbours 12 Ac at 3.73 Å
Volume 146.8 Å³ per formula unit, formation energy 1.09 eV per formula unit

### Rb2NpO4
Space group I4/mmm (No. 139), 14 atoms in the conventional cell
Cell: a = 4.317 Å, c = 13.761 Å
Rb ×4 at 0.5000 0.5000 0.8482; neighbours 9 O at 2.89–3.06 Å
Np ×2 at 0.0000 0.0000 0.0000; neighbours 6 O at 1.90–2.16 Å
O ×4 at 0.5000 0.5000 0.6384; neighbours 1 Np at 1.90 Å, 5 Rb at 2.89–3.06 Å
O ×4 at 0.0000 0.5000 0.0000; neighbours 2 Np at 2.16 Å, 4 Rb at 3.00 Å
Volume 128.2 Å³ per formula unit, formation energy −18.82 eV per formula unit

### LiHg3
Space group Pm-3m (No. 221), 4 atoms in the conventional cell
Cell: a = 4.311 Å
Li ×1 at 0.0000 0.0000 0.0000; neighbours 12 Hg at 3.05 Å
Hg ×3 at 0.0000 0.5000 0.5000; neighbours 8 Hg at 3.05 Å, 4 Li at 3.05 Å
Volume 80.1 Å³ per formula unit, formation energy −0.93 eV per formula unit

### V3P4O14
Space group P2_1/c (No. 14), 42 atoms in the conventional cell
Cell: a = 7.137 Å, b = 7.793 Å, c = 9.330 Å, β = 110.88 °
V ×4 at 0.8122 0.6275 0.4723; neighbours 6 O at 1.92–2.12 Å
V ×2 at 0.0000 0.5000 0.0000; neighbours 6 O at 2.06–2.19 Å
P ×4 at 0.1232 0.7129 0.3042; neighbours 4 O at 1.47–1.57 Å
P ×4 at 0.4050 0.0570 0.7953; neighbours 4 O at 1.50–1.60 Å
O ×4 at 0.7263 0.6336 0.8588; neighbours 1 P at 1.53 Å, 2 V at 2.12–2.19 Å
O ×4 at 0.9933 0.7171 0.1332; neighbours 1 P at 1.53 Å, 2 V at 2.00–2.11 Å
O ×4 at 0.9614 0.0810 0.1086; neighbours 1 P at 1.56 Å, 2 V at 2.05–2.10 Å
O ×4 at 0.8405 0.3797 0.1162; neighbours 1 P at 1.47 Å, 1 V at 2.06 Å
O ×4 at 0.3235 0.8666 0.7997; neighbours 2 P at 1.57–1.60 Å
O ×4 at 0.3753 0.1560 0.9250; neighbours 1 P at 1.51 Å, 1 V at 1.92 Å
O ×4 at 0.3778 0.5266 0.6808; neighbours 1 P at 1.50 Å, 1 V at 1.98 Å
Volume 242.4 Å³ per formula unit, formation energy −52.95 eV per formula unit

---

## Relaxed crystal structures (±5 kJ/mol per atom)

### HfMo4
Space group Fmmm (No. 69), 20 atoms in the conventional cell
Cell: a = 3.183 Å, b = 4.599 Å, c = 22.453 Å
Hf ×4 at 0.5000 0.5000 0.0000; neighbours 6 Hf at 2.80–3.18 Å, 8 Mo at 2.86–3.31 Å
Mo ×8 at 0.0000 0.0000 0.3941; neighbours 10 Mo at 2.67–3.18 Å, 4 Hf at 2.86–3.31 Å
Mo ×8 at 0.5000 0.0000 0.2984; neighbours 14 Mo at 2.67–3.18 Å
Volume 82.2 Å³ per formula unit, formation energy 25 kJ/mol

### Rb5NdHfMo6O24
Space group R-3c (No. 167), 222 atoms in the conventional cell
Cell: a = 10.762 Å, c = 38.869 Å
Rb ×12 at 0.6667 0.3333 0.9808; neighbours 9 O at 2.90–3.24 Å
Rb ×18 at 0.0000 0.3901 0.7500; neighbours 12 O at 2.94–3.38 Å
Nd ×6 at 0.3333 0.6667 0.6667; neighbours 6 O at 2.33 Å
Hf ×6 at 0.3333 0.6667 0.9167; neighbours 6 O at 2.07 Å
Mo ×36 at 0.6076 0.6302 0.8675; neighbours 4 O at 1.73–1.83 Å
O ×36 at 0.6055 0.6630 0.8240; neighbours 1 Mo at 1.73 Å, 2 Rb at 2.94–2.97 Å
O ×36 at 0.7475 0.7790 0.8873; neighbours 1 Mo at 1.73 Å, 3 Rb at 2.90–3.33 Å
O ×36 at 0.6350 0.4810 0.8717; neighbours 1 Mo at 1.78 Å, 1 Nd at 2.33 Å, 2 Rb at 3.36–3.38 Å
O ×36 at 0.4329 0.5866 0.8855; neighbours 1 Mo at 1.83 Å, 1 Hf at 2.07 Å, 2 Rb at 3.19–3.24 Å
Volume 649.8 Å³ per formula unit, formation energy -8623 kJ/mol
Same arrangement of atoms: Rb5ErHfMo6O24

### Hf2MoNi
Space group P4/mmm (No. 123), 4 atoms in the conventional cell
Cell: a = 4.537 Å, c = 3.288 Å
Hf ×2 at 0.5000 0.0000 0.0000; neighbours 4 Ni at 2.80 Å, 4 Mo at 2.80 Å, 6 Hf at 3.21–3.29 Å
Ni ×1 at 0.5000 0.5000 0.5000; neighbours 8 Hf at 2.80 Å, 4 Mo at 3.21 Å
Mo ×1 at 0.0000 0.0000 0.5000; neighbours 8 Hf at 2.80 Å, 4 Ni at 3.21 Å, 2 Mo at 3.29 Å
Volume 67.7 Å³ per formula unit, formation energy -90 kJ/mol
Same arrangement of atoms: MnPd2Ga, Y2IrCd, Sc2PtCd

### HfMo2O8
Space group P-1 (No. 2), 66 atoms in the conventional cell
Cell: a = 9.471 Å, b = 10.753 Å, c = 11.938 Å, α = 85.09 °, β = 69.96 °, γ = 69.24 °
Hf ×2 at 0.1144 0.7659 0.2553; neighbours 6 O at 2.03–2.13 Å
Hf ×2 at 0.5304 0.7402 0.5247; neighbours 5 O at 1.90–2.16 Å
Hf ×2 at 0.2865 0.2692 0.9816; neighbours 7 O at 2.07–2.16 Å
Mo ×2 at 0.0870 0.2860 0.4279; neighbours 4 O at 1.72–1.80 Å
Mo ×2 at 0.5004 0.5635 0.2895; neighbours 6 O at 1.77–2.24 Å
Mo ×2 at 0.6976 0.9532 0.2658; neighbours 6 O at 1.76–2.21 Å
Mo ×2 at 0.3769 0.7347 0.9263; neighbours 4 O at 1.73–1.80 Å
Mo ×2 at 0.6697 0.0005 0.8094; neighbours 5 O at 1.75–2.26 Å
Mo ×2 at 0.0624 0.4793 0.7937; neighbours 5 O at 1.76–2.31 Å
O ×2 at 0.4785 0.8807 0.0814; neighbours 1 Mo at 1.75 Å, 1 Hf at 2.15 Å
O ×2 at 0.8927 0.6014 0.0817; neighbours 1 Mo at 1.76 Å, 1 Hf at 2.10 Å
O ×2 at 0.7619 0.2599 0.9247; neighbours 1 Mo at 1.80 Å, 1 Hf at 2.05 Å
O ×2 at 0.3624 0.1498 0.6187; neighbours 1 Mo at 1.76 Å, 1 Hf at 2.16 Å
O ×2 at 0.0356 0.7600 0.4371; neighbours 1 Mo at 1.78 Å, 1 Hf at 2.04 Å
O ×2 at 0.5465 0.3098 0.6026; neighbours 1 Mo at 1.79 Å, 1 Hf at 2.07 Å
O ×2 at 0.2072 0.9043 0.2718; neighbours 1 Mo at 1.80 Å, 1 Hf at 2.03 Å
O ×2 at 0.9924 0.6440 0.2560; neighbours 1 Mo at 1.79 Å, 1 Hf at 2.03 Å
O ×2 at 0.6911 0.1120 0.1363; neighbours 2 Mo at 1.75–2.20 Å
O ×2 at 0.0976 0.0834 0.7496; neighbours 1 Mo at 1.78 Å, 1 Hf at 2.10 Å
O ×2 at 0.8581 0.8377 0.6765; neighbours 2 Mo at 1.72–2.26 Å
O ×2 at 0.6888 0.3990 0.7264; neighbours 1 Mo at 1.77 Å, 1 Hf at 2.13 Å
O ×2 at 0.2511 0.1180 0.0946; neighbours 1 Mo at 1.78 Å, 1 Hf at 2.07 Å
O ×2 at 0.1004 0.3752 0.1364; neighbours 1 Mo at 1.78 Å, 1 Hf at 2.13 Å
O ×2 at 0.4224 0.3067 0.0790; neighbours 1 Mo at 1.77 Å, 1 Hf at 2.16 Å
O ×2 at 0.3852 0.8891 0.6295; neighbours 1 Hf at 1.90 Å, 1 Mo at 1.95 Å
O ×2 at 0.7375 0.6988 0.5553; neighbours 1 Mo at 1.80 Å, 1 Hf at 2.01 Å
O ×2 at 0.4978 0.5804 0.6137; neighbours 1 Mo at 1.85 Å, 1 Hf at 2.00 Å
O ×2 at 0.4497 0.0288 0.2629; neighbours 2 Mo at 1.76–2.21 Å
O ×2 at 0.7510 0.5072 0.2897; neighbours 2 Mo at 1.76–2.23 Å
O ×2 at 0.6221 0.3899 0.1574; neighbours 2 Mo at 1.73–2.24 Å
O ×2 at 0.2713 0.1460 0.8585; neighbours 1 Mo at 1.78 Å, 1 Hf at 2.13 Å
O ×2 at 0.0186 0.5651 0.6200; neighbours 2 Mo at 1.73–2.31 Å
O ×2 at 0.4120 0.3628 0.8464; neighbours 1 Mo at 1.81 Å, 1 Hf at 2.07 Å
Volume 177.9 Å³ per formula unit, formation energy -2547 kJ/mol

### Sm2Hf2Mo7O28
Space group C2/c (No. 15), 156 atoms in the conventional cell
Cell: a = 20.780 Å, b = 9.849 Å, c = 13.850 Å, β = 113.66 °
Sm ×8 at 0.8623 0.9871 0.0589; neighbours 8 O at 2.31–2.45 Å
Hf ×8 at 0.6149 0.9620 0.1861; neighbours 6 O at 2.04–2.09 Å
Mo ×8 at 0.7567 0.7467 0.1746; neighbours 4 O at 1.72–1.80 Å
Mo ×8 at 0.6568 0.8872 0.4755; neighbours 4 O at 1.73–1.80 Å
Mo ×8 at 0.5607 0.6264 0.1468; neighbours 4 O at 1.73–1.82 Å
Mo ×4 at 0.5000 0.2010 0.2500; neighbours 4 O at 1.73–1.80 Å
O ×8 at 0.6943 0.8173 0.2214; neighbours 1 Mo at 1.80 Å, 1 Hf at 2.08 Å
O ×8 at 0.6431 0.7187 0.4989; neighbours 1 Mo at 1.74 Å, 1 Sm at 2.41 Å
O ×8 at 0.8119 0.8749 0.1701; neighbours 1 Mo at 1.72 Å, 1 Sm at 2.45 Å
O ×8 at 0.5189 0.5413 0.4073; neighbours 1 Mo at 1.73 Å, 1 Sm at 2.38 Å
O ×8 at 0.5966 0.6049 0.2833; neighbours 1 Mo at 1.74 Å, 1 Sm at 2.31 Å
O ×8 at 0.8078 0.6122 0.2573; neighbours 1 Mo at 1.79 Å, 1 Hf at 2.09 Å
O ×8 at 0.7538 0.5814 0.4773; neighbours 1 Mo at 1.73 Å, 1 Sm at 2.44 Å
O ×8 at 0.6183 0.5575 0.0959; neighbours 1 Mo at 1.75 Å, 1 Sm at 2.37 Å
O ×8 at 0.7137 0.6861 0.0473; neighbours 1 Mo at 1.73 Å, 1 Sm at 2.39 Å
O ×8 at 0.6182 0.0040 0.0424; neighbours 1 Mo at 1.80 Å, 1 Hf at 2.06 Å
O ×8 at 0.9362 0.8016 0.1584; neighbours 1 Mo at 1.73 Å, 1 Sm at 2.43 Å
O ×8 at 0.9617 0.5990 0.3207; neighbours 1 Mo at 1.80 Å, 1 Hf at 2.06 Å
O ×8 at 0.5460 0.8074 0.1196; neighbours 1 Mo at 1.82 Å, 1 Hf at 2.04 Å
O ×8 at 0.6197 0.9243 0.3377; neighbours 1 Mo at 1.79 Å, 1 Hf at 2.09 Å
Volume 649.1 Å³ per formula unit, formation energy -9503 kJ/mol

### Tb2Hf2Mo7O28
Space group C2/c (No. 15), 156 atoms in the conventional cell
Cell: a = 20.628 Å, b = 9.794 Å, c = 13.806 Å, β = 113.93 °
Tb ×8 at 0.1378 0.0124 0.4407; neighbours 8 O at 2.28–2.42 Å
Hf ×8 at 0.3864 0.0384 0.3152; neighbours 6 O at 2.04–2.09 Å
Mo ×8 at 0.2442 0.2532 0.3275; neighbours 4 O at 1.72–1.80 Å
Mo ×8 at 0.3438 0.1144 0.0257; neighbours 4 O at 1.73–1.80 Å
Mo ×8 at 0.4387 0.3761 0.3529; neighbours 4 O at 1.73–1.82 Å
Mo ×4 at 0.5000 0.7971 0.2500; neighbours 4 O at 1.73–1.80 Å
O ×8 at 0.3065 0.1844 0.2788; neighbours 1 Mo at 1.80 Å, 1 Hf at 2.09 Å
O ×8 at 0.3573 0.2838 0.0016; neighbours 1 Mo at 1.74 Å, 1 Tb at 2.37 Å
O ×8 at 0.1897 0.1225 0.3326; neighbours 1 Mo at 1.72 Å, 1 Tb at 2.42 Å
O ×8 at 0.4810 0.4623 0.0957; neighbours 1 Mo at 1.73 Å, 1 Tb at 2.35 Å
O ×8 at 0.4008 0.3958 0.2155; neighbours 1 Mo at 1.74 Å, 1 Tb at 2.28 Å
O ×8 at 0.1915 0.3880 0.2450; neighbours 1 Mo at 1.79 Å, 1 Hf at 2.09 Å
O ×8 at 0.2463 0.4182 0.0198; neighbours 1 Mo at 1.73 Å, 1 Tb at 2.41 Å
O ×8 at 0.3820 0.4459 0.4061; neighbours 1 Mo at 1.75 Å, 1 Tb at 2.35 Å
O ×8 at 0.2885 0.3139 0.4555; neighbours 1 Mo at 1.73 Å, 1 Tb at 2.34 Å
O ×8 at 0.3818 0.9956 0.4581; neighbours 1 Mo at 1.80 Å, 1 Hf at 2.06 Å
O ×8 at 0.0656 0.1963 0.3406; neighbours 1 Mo at 1.73 Å, 1 Tb at 2.39 Å
O ×8 at 0.0364 0.3999 0.1764; neighbours 1 Mo at 1.80 Å, 1 Hf at 2.06 Å
O ×8 at 0.4554 0.1947 0.3824; neighbours 1 Mo at 1.82 Å, 1 Hf at 2.04 Å
O ×8 at 0.3830 0.0772 0.1641; neighbours 1 Mo at 1.78 Å, 1 Hf at 2.09 Å
Volume 637.4 Å³ per formula unit, formation energy -9519 kJ/mol

### Y2Hf2Mo7O28
Space group C2/c (No. 15), 156 atoms in the conventional cell
Cell: a = 20.581 Å, b = 9.776 Å, c = 13.781 Å, β = 113.83 °
Y ×8 at 0.6377 0.5117 0.9391; neighbours 8 O at 2.26–2.40 Å
Hf ×8 at 0.8870 0.5384 0.8166; neighbours 6 O at 2.04–2.09 Å
Mo ×8 at 0.7442 0.7556 0.8279; neighbours 4 O at 1.72–1.80 Å
Mo ×8 at 0.8435 0.6153 0.5259; neighbours 4 O at 1.73–1.80 Å
Mo ×8 at 0.9386 0.8759 0.8531; neighbours 4 O at 1.73–1.83 Å
Mo ×4 at 0.5000 0.7956 0.7500; neighbours 4 O at 1.73–1.80 Å
O ×8 at 0.8079 0.6863 0.7821; neighbours 1 Mo at 1.80 Å, 1 Hf at 2.08 Å
O ×8 at 0.8575 0.7852 0.5027; neighbours 1 Mo at 1.74 Å, 1 Y at 2.34 Å
O ×8 at 0.6900 0.6245 0.8338; neighbours 1 Mo at 1.72 Å, 1 Y at 2.40 Å
O ×8 at 0.9810 0.9619 0.5991; neighbours 1 Mo at 1.73 Å, 1 Y at 2.33 Å
O ×8 at 0.8983 0.8964 0.7157; neighbours 1 Mo at 1.75 Å, 1 Y at 2.26 Å
O ×8 at 0.6914 0.8881 0.7421; neighbours 1 Mo at 1.79 Å, 1 Hf at 2.09 Å
O ×8 at 0.7468 0.9172 0.5215; neighbours 1 Mo at 1.73 Å, 1 Y at 2.40 Å
O ×8 at 0.8839 0.9455 0.9103; neighbours 1 Mo at 1.75 Å, 1 Y at 2.33 Å
O ×8 at 0.7868 0.8208 0.9550; neighbours 1 Mo at 1.73 Å, 1 Y at 2.32 Å
O ×8 at 0.8828 0.4951 0.9599; neighbours 1 Mo at 1.80 Å, 1 Hf at 2.05 Å
O ×8 at 0.5658 0.6950 0.8409; neighbours 1 Mo at 1.73 Å, 1 Y at 2.37 Å
O ×8 at 0.5364 0.8989 0.6763; neighbours 1 Mo at 1.80 Å, 1 Hf at 2.06 Å
O ×8 at 0.9567 0.6943 0.8825; neighbours 1 Mo at 1.83 Å, 1 Hf at 2.04 Å
O ×8 at 0.8816 0.5770 0.6643; neighbours 1 Mo at 1.78 Å, 1 Hf at 2.09 Å
Volume 634.1 Å³ per formula unit, formation energy -9567 kJ/mol

### Hf9Mo4P
Space group P6_3/mmc (No. 194), 28 atoms in the conventional cell
Cell: a = 8.612 Å, c = 8.561 Å
Hf ×12 at 0.8017 0.6033 0.9523; neighbours 1 P at 2.66 Å, 4 Mo at 2.87–3.10 Å, 9 Hf at 3.07–3.49 Å
Hf ×6 at 0.4608 0.9215 0.7500; neighbours 2 Mo at 2.89 Å, 1 P at 3.07 Å, 10 Hf at 3.21–3.29 Å
Mo ×6 at 0.1100 0.2200 0.7500; neighbours 4 Mo at 2.70–2.84 Å, 8 Hf at 2.87–3.10 Å
Mo ×2 at 0.0000 0.0000 0.0000; neighbours 6 Mo at 2.70 Å, 6 Hf at 2.99 Å
P ×2 at 0.6667 0.3333 0.7500; neighbours 9 Hf at 2.66–3.07 Å
Volume 274.9 Å³ per formula unit, formation energy -437 kJ/mol
Same arrangement of atoms: Hf9Mo4B, Zr9Mo4Co, Zr9W4B, Hf9Mo4As